# Crystal structures (calculated, machine-learned potential, ±0.05 eV/atom)

### CuH7C2P2NO6
Space group P2_1/c (No. 14), 76 atoms in the conventional cell
Cell: a = 8.849 Å, b = 7.359 Å, c = 13.167 Å, β = 123.66 °
Cu ×4; neighbours 4 O at 1.93–2.24 Å, 1 N at 2.00 Å
P ×4; neighbours 3 O at 1.50–1.57 Å, 1 C at 1.83 Å
P ×4; neighbours 3 O at 1.49–1.55 Å, 1 C at 1.81 Å
H ×4; neighbours 1 N at 1.02 Å
H ×4; neighbours 1 O at 1.00 Å
H ×4; neighbours 1 O at 1.01 Å
H ×4; neighbours 1 C at 1.09 Å
H ×4; neighbours 1 C at 1.09 Å
H ×4; neighbours 1 C at 1.09 Å
H ×4; neighbours 1 C at 1.09 Å
C ×4; neighbours 2 H at 1.09 Å, 1 N at 1.48 Å, 1 P at 1.83 Å
C ×4; neighbours 2 H at 1.09 Å, 1 N at 1.48 Å, 1 P at 1.81 Å
N ×4; neighbours 1 H at 1.02 Å, 2 C at 1.48 Å, 1 Cu at 2.00 Å
O ×4; neighbours 1 P at 1.52 Å, 1 Cu at 1.93 Å
O ×4; neighbours 1 H at 1.00 Å, 1 P at 1.57 Å
O ×4; neighbours 1 P at 1.50 Å, 1 Cu at 2.24 Å
O ×4; neighbours 1 P at 1.54 Å, 2 Cu at 1.96–1.99 Å
O ×4; neighbours 1 H at 1.01 Å, 1 P at 1.55 Å
O ×4; neighbours 1 P at 1.49 Å
Volume 178.4 Å³ per formula unit, formation energy -1.076 eV/atom

### Cu2U2As3O
Space group P4/nmm (No. 129), 16 atoms in the conventional cell
Cell: a = 3.892 Å, c = 17.980 Å
U ×2; neighbours 8 As at 2.92–2.98 Å, 4 Cu at 3.24 Å, 4 U at 3.89 Å
U ×2; neighbours 4 O at 2.34 Å, 4 As at 3.07 Å, 4 Cu at 3.45 Å
Cu ×4; neighbours 4 As at 2.45–2.53 Å, 4 Cu at 2.75 Å, 4 U at 3.24–3.45 Å
As ×2; neighbours 4 Cu at 2.45 Å, 4 U at 3.07 Å
As ×2; neighbours 4 Cu at 2.53 Å, 4 U at 2.92 Å
As ×2; neighbours 4 As at 2.75 Å, 4 U at 2.98 Å
O ×2; neighbours 4 U at 2.34 Å
Volume 136.2 Å³ per formula unit, formation energy -1.302 eV/atom

### TiCu2Al
Space group P4/mmm (No. 123), 4 atoms in the conventional cell
Cell: a = 2.873 Å, c = 6.629 Å
Ti ×1; neighbours 8 Cu at 2.71 Å, 4 Ti at 2.87 Å, 2 Al at 3.31 Å
Al ×1; neighbours 8 Cu at 2.54 Å, 4 Al at 2.87 Å, 2 Ti at 3.31 Å
Cu ×2; neighbours 4 Al at 2.54 Å, 4 Ti at 2.71 Å, 5 Cu at 2.87–3.05 Å
Volume 54.7 Å³ per formula unit, formation energy -0.171 eV/atom

### Y2Ni2Sn
Space group Immm (No. 71), 10 atoms in the conventional cell
Cell: a = 4.244 Å, b = 5.577 Å, c = 8.329 Å
Y ×4; neighbours 6 Ni at 2.94–2.97 Å, 4 Sn at 3.26 Å, 7 Y at 3.38–4.24 Å
Ni ×4; neighbours 1 Ni at 2.40 Å, 2 Sn at 2.65 Å, 6 Y at 2.94–2.97 Å
Sn ×2; neighbours 4 Ni at 2.65 Å, 8 Y at 3.26 Å
Volume 98.6 Å³ per formula unit, formation energy -0.651 eV/atom

### Li5CoMn2O8
Space group P2/m (No. 10), 16 atoms in the conventional cell
Cell: a = 4.890 Å, b = 2.840 Å, c = 9.741 Å, β = 101.12 °
Li ×2; neighbours 6 O at 1.87–2.37 Å
Li ×2; neighbours 6 O at 1.87–2.42 Å
Li ×1; neighbours 6 O at 1.98–2.06 Å
Mn ×1; neighbours 6 O at 1.87–1.94 Å
Mn ×1; neighbours 6 O at 1.90–1.92 Å
Co ×1; neighbours 6 O at 1.91 Å
O ×2; neighbours 4 Li at 1.90–1.98 Å, 2 Mn at 1.94 Å
O ×2; neighbours 2 Mn at 1.92 Å, 1 Co at 1.93 Å, 3 Li at 2.23–2.40 Å
O ×2; neighbours 1 Mn at 1.87 Å, 5 Li at 1.87–2.06 Å
O ×2; neighbours 1 Mn at 1.90 Å, 2 Co at 1.91 Å, 3 Li at 2.37–2.42 Å
Volume 132.7 Å³ per formula unit, formation energy -2.002 eV/atom

### K3MgErV2O8
Space group C2 (No. 5), 30 atoms in the conventional cell
Cell: a = 9.378 Å, b = 5.994 Å, c = 8.724 Å, β = 94.17 °
K ×4; neighbours 8 O at 2.57–3.51 Å
K ×2; neighbours 6 O at 2.70–3.23 Å
Er ×2; neighbours 6 O at 2.25–2.30 Å
Mg ×2; neighbours 4 O at 1.95 Å
V ×4; neighbours 4 O at 1.70–1.90 Å
O ×4; neighbours 1 V at 1.70 Å, 5 K at 2.57–3.39 Å
O ×4; neighbours 1 V at 1.88 Å, 1 Mg at 1.96 Å, 1 Er at 2.25 Å, 1 K at 2.92 Å
O ×4; neighbours 1 V at 1.90 Å, 1 Mg at 1.95 Å, 1 Er at 2.28 Å, 2 K at 2.87–3.27 Å
O ×4; neighbours 1 V at 1.73 Å, 1 Er at 2.30 Å, 3 K at 2.70–3.51 Å
Volume 244.5 Å³ per formula unit, formation energy -2.536 eV/atom

### HfTiRe2
Space group Fm-3m (No. 225), 16 atoms in the conventional cell
Cell: a = 6.361 Å
Hf ×4; neighbours 8 Re at 2.75 Å, 6 Ti at 3.18 Å
Ti ×4; neighbours 8 Re at 2.75 Å, 6 Hf at 3.18 Å
Re ×8; neighbours 4 Ti at 2.75 Å, 4 Hf at 2.75 Å, 6 Re at 3.18 Å
Volume 64.3 Å³ per formula unit, formation energy -0.271 eV/atom

### SrCaFeBiO6
Space group F-43m (No. 216), 40 atoms in the conventional cell
Cell: a = 8.013 Å
Sr ×4; neighbours 12 O at 2.83 Å
Ca ×4; neighbours 12 O at 2.83 Å
Fe ×4; neighbours 6 O at 1.97 Å
Bi ×4; neighbours 6 O at 2.04 Å
O ×24; neighbours 1 Fe at 1.97 Å, 1 Bi at 2.04 Å, 2 Ca at 2.83 Å, 2 Sr at 2.83 Å
Volume 128.6 Å³ per formula unit, formation energy -2.058 eV/atom

* * *

# Crystal structures (±0.05 eV per atom)

### Ag2Ga2SeS3
Space group C2 (No. 5), 16 atoms in the conventional cell
Cell: a = 11.916 Å, b = 5.736 Å, c = 5.839 Å, β = 118.61 °
Ga ×4 at 0.3737 0.8704 0.6193
Ag ×4 at 0.3670 0.3852 0.1295
Se ×2 at 0.5000 0.0977 0.0000
S ×4 at 0.2489 0.1202 0.2908
S ×2 at 0.5000 0.6609 0.5000
Volume 175.2 Å³ per formula unit, formation energy -5.10 eV per formula unit

### Na2Nd4NCl9O
Space group P2_1 (No. 4), 34 atoms in the conventional cell
Cell: a = 8.017 Å, b = 11.189 Å, c = 9.250 Å, β = 106.88 °
Na ×2 at 0.2762 0.9824 0.0690
Na ×2 at 0.7226 0.0113 0.9306
Nd ×2 at 0.8856 0.2479 0.2799
Nd ×2 at 0.2176 0.0503 0.5472
Nd ×2 at 0.7757 0.9591 0.4524
Nd ×2 at 0.9046 0.2484 0.6725
N ×2 at 0.9371 0.1266 0.4853
Cl ×2 at 0.2714 0.2517 0.7570
Cl ×2 at 0.9979 0.9966 0.1985
Cl ×2 at 0.0026 0.0004 0.8020
Cl ×2 at 0.8461 0.2471 0.9640
Cl ×2 at 0.6063 0.4012 0.6179
Cl ×2 at 0.3971 0.6006 0.3765
Cl ×2 at 0.5935 0.0878 0.1835
Cl ×2 at 0.4026 0.9098 0.8094
Cl ×2 at 0.2497 0.2511 0.3569
O ×2 at 0.0597 0.8777 0.5145
Volume 397.0 Å³ per formula unit, formation energy -44.37 eV per formula unit

### Sm2Au2Cd
Space group P4/mbm (No. 127), 10 atoms in the conventional cell
Cell: a = 7.876 Å, c = 3.836 Å
Sm ×4 at 0.1710 0.6710 0.5000
Cd ×2 at 0.5000 0.5000 0.0000
Au ×4 at 0.6286 0.1286 0.0000
Volume 119.0 Å³ per formula unit, formation energy -3.60 eV per formula unit

### CaTm2S4
Space group Pnma (No. 62), 28 atoms in the conventional cell
Cell: a = 12.819 Å, b = 3.844 Å, c = 12.936 Å
Ca ×4 at 0.8687 0.7500 0.9172
Tm ×4 at 0.6076 0.7500 0.0840
Tm ×4 at 0.6454 0.7500 0.7035
S ×4 at 0.7182 0.7500 0.2627
S ×4 at 0.7575 0.7500 0.5269
S ×4 at 0.9703 0.7500 0.1187
S ×4 at 0.5336 0.7500 0.8827
Volume 159.4 Å³ per formula unit, formation energy -16.86 eV per formula unit

### Fe2NiP
Space group I-4 (No. 82), 32 atoms in the conventional cell
Cell: a = 8.985 Å, c = 4.386 Å
Fe ×8 at 0.8927 0.4219 0.5220
Fe ×8 at 0.6383 0.5312 0.7354
Ni ×8 at 0.3265 0.2190 0.9958
P ×8 at 0.2916 0.4542 0.2360
Volume 44.3 Å³ per formula unit, formation energy -1.42 eV per formula unit

### KPr3
Space group Pm-3m (No. 221), 4 atoms in the conventional cell
Cell: a = 5.328 Å
K ×1 at 0.0000 0.0000 0.0000
Pr ×3 at 0.0000 0.5000 0.5000
Volume 151.3 Å³ per formula unit, formation energy 2.08 eV per formula unit